Relaxed crystal structures (computed, ±5 kJ/mol per atom)

KLaCO4
Space group Pmmn (No. 59), 14 atoms in the conventional cell, origin choice 2
Cell: a = 3.631 Å, b = 4.691 Å, c = 11.948 Å
K ×2 at 0.7500 0.7500 0.6078; neighbours 9 O at 2.59–2.97 Å
La ×2 at 0.7500 0.7500 0.9021; neighbours 8 O at 2.31–2.70 Å
C ×2 at 0.7500 0.7500 0.2833; neighbours 3 O at 1.28 Å
O ×2 at 0.7500 0.7500 0.3911; neighbours 1 C at 1.29 Å, 5 K at 2.59–2.97 Å
O ×2 at 0.2500 0.7500 0.0216; neighbours 4 La at 2.31–2.52 Å
O ×4 at 0.7500 0.5124 0.2303; neighbours 1 C at 1.28 Å, 2 La at 2.70 Å, 2 K at 2.92 Å
Volume 101.8 Å³ per formula unit, formation energy -1728 kJ/mol

K2LaCPO7
Space group P2_1/m (No. 11), 24 atoms in the conventional cell
Cell: a = 5.415 Å, b = 7.354 Å, c = 10.132 Å, β = 90.97 °
K ×4 at 0.7415 0.4798 0.2988; neighbours 6 O at 2.55–2.99 Å
La ×2 at 0.2033 0.7500 0.1010; neighbours 9 O at 2.40–3.29 Å
P ×2 at 0.2950 0.2500 0.0752; neighbours 4 O at 1.54–1.55 Å
C ×2 at 0.2485 0.7500 0.3870; neighbours 3 O at 1.25–1.31 Å
O ×2 at 0.7199 0.2500 0.4908; neighbours 1 C at 1.25 Å, 2 K at 2.58 Å
O ×2 at 0.0327 0.7500 0.3297; neighbours 1 C at 1.30 Å, 1 La at 2.51 Å, 2 K at 2.55 Å
O ×2 at 0.4337 0.7500 0.3057; neighbours 1 C at 1.31 Å, 1 La at 2.40 Å, 2 K at 2.60 Å
O ×4 at 0.1664 0.0790 0.1278; neighbours 1 P at 1.54 Å, 2 La at 2.44–3.29 Å, 1 K at 2.94 Å
O ×2 at 0.7311 0.7500 0.0777; neighbours 1 P at 1.55 Å, 2 La at 2.56–2.87 Å, 2 K at 2.99 Å
O ×2 at 0.5730 0.2500 0.1085; neighbours 1 P at 1.54 Å, 1 La at 2.46 Å, 2 K at 2.71 Å
Volume 201.7 Å³ per formula unit, formation energy -3050 kJ/mol

KLiMnCPO7
Space group P2_1 (No. 4), 24 atoms in the conventional cell
Cell: a = 5.024 Å, b = 6.117 Å, c = 10.296 Å, β = 91.38 °
K ×2 at 0.3041 0.6086 0.7725; neighbours 10 O at 2.66–3.45 Å
Li ×2 at 0.3209 0.1395 0.9293; neighbours 4 O at 1.85–2.18 Å
Mn ×2 at 0.7245 0.1933 0.6316; neighbours 5 O at 1.88–2.05 Å
P ×2 at 0.8189 0.6974 0.5589; neighbours 4 O at 1.51–1.55 Å
C ×2 at 0.7652 0.2827 0.9028; neighbours 3 O at 1.25–1.32 Å
O ×2 at 0.3574 0.8462 0.9960; neighbours 1 C at 1.28 Å, 2 Li at 1.93–2.18 Å, 2 K at 2.73–3.31 Å
O ×2 at 0.6082 0.2025 0.8101; neighbours 1 C at 1.32 Å, 1 Mn at 1.94 Å, 1 Li at 1.96 Å, 1 K at 2.94 Å
O ×2 at 0.0119 0.2936 0.8888; neighbours 1 C at 1.25 Å, 1 Li at 1.85 Å, 1 K at 2.72 Å
O ×2 at 0.7581 0.8892 0.6506; neighbours 1 P at 1.54 Å, 1 Mn at 1.88 Å, 2 K at 3.14–3.45 Å
O ×2 at 0.7579 0.5005 0.6469; neighbours 1 P at 1.54 Å, 1 Mn at 1.89 Å, 2 K at 2.73–3.08 Å
O ×2 at 0.3335 0.2018 0.5689; neighbours 1 P at 1.51 Å, 1 Mn at 2.05 Å, 1 K at 3.26 Å
O ×2 at 0.1210 0.6949 0.5335; neighbours 1 P at 1.55 Å, 1 Mn at 1.89 Å, 1 K at 2.66 Å
Volume 158.2 Å³ per formula unit, formation energy -2574 kJ/mol

KLiC4N6
Space group I4/mcm (No. 140), 48 atoms in the conventional cell
Cell: a = 6.881 Å, c = 14.138 Å
K ×4 at 0.0000 0.0000 0.2500; neighbours 8 N at 2.91 Å
Li ×4 at 0.0000 0.5000 0.2500; neighbours 4 N at 2.02 Å
C ×16 at 0.2965 0.2035 0.4201; neighbours 2 N at 1.17–1.30 Å
N ×8 at 0.2309 0.2691 0.5000; neighbours 2 C at 1.30 Å
N ×16 at 0.3424 0.1576 0.3435; neighbours 1 C at 1.17 Å, 1 Li at 2.02 Å, 2 K at 2.91 Å
Volume 167.3 Å³ per formula unit, formation energy -74 kJ/mol

K2LiNb2C2P2O14
Space group P1 (No. 1), 23 atoms in the conventional cell
Cell: a = 5.083 Å, b = 6.476 Å, c = 10.304 Å, α = 90.61 °, β = 93.70 °, γ = 90.78 °
K ×1 at 0.7398 0.3815 0.2145; neighbours 8 O at 2.74–3.23 Å
K ×1 at 0.2450 0.8767 0.7714; neighbours 8 O at 2.53–3.52 Å
Li ×1 at 0.7398 0.8690 0.0676; neighbours 4 O at 1.91–2.08 Å
Nb ×1 at 0.1946 0.7784 0.3435; neighbours 6 O at 2.05–2.25 Å
Nb ×1 at 0.7875 0.2810 0.6453; neighbours 6 O at 1.96–2.11 Å, 1 C at 2.52 Å
P ×1 at 0.2739 0.2771 0.4256; neighbours 4 O at 1.53 Å
P ×1 at 0.6996 0.7697 0.5582; neighbours 4 O at 1.51–1.57 Å
C ×1 at 0.3100 0.7554 0.1012; neighbours 3 O at 1.24–1.32 Å
C ×1 at 0.7396 0.1985 0.8812; neighbours 3 O at 1.24–1.31 Å, 1 Nb at 2.52 Å
O ×1 at 0.7228 0.1382 0.9945; neighbours 1 C at 1.24 Å, 1 Li at 1.91 Å, 1 K at 2.74 Å
O ×1 at 0.0653 0.7505 0.1315; neighbours 1 C at 1.30 Å, 1 Li at 1.91 Å, 1 Nb at 2.25 Å, 1 K at 3.05 Å
O ×1 at 0.4824 0.7876 0.2013; neighbours 1 C at 1.32 Å, 1 Li at 2.03 Å, 1 Nb at 2.14 Å, 1 K at 2.95 Å
O ×1 at 0.1666 0.0932 0.3432; neighbours 1 P at 1.53 Å, 1 Nb at 2.05 Å, 1 K at 3.12 Å
O ×1 at 0.2346 0.4604 0.3339; neighbours 1 P at 1.53 Å, 1 Nb at 2.07 Å, 2 K at 2.77–2.97 Å
O ×1 at 0.8426 0.7364 0.4356; neighbours 1 P at 1.51 Å, 1 Nb at 2.09 Å, 1 K at 3.23 Å
O ×1 at 0.5702 0.2582 0.4646; neighbours 1 P at 1.54 Å, 1 Nb at 2.10 Å, 1 K at 2.89 Å
O ×1 at 0.4039 0.7841 0.5330; neighbours 1 P at 1.51 Å, 1 Nb at 2.16 Å, 1 K at 2.70 Å
O ×1 at 0.1252 0.3018 0.5488; neighbours 1 P at 1.53 Å, 1 Nb at 2.04 Å
O ×1 at 0.8041 0.9624 0.6350; neighbours 1 P at 1.54 Å, 1 Nb at 2.07 Å, 2 K at 2.64–3.29 Å
O ×1 at 0.7566 0.5829 0.6515; neighbours 1 P at 1.57 Å, 1 Nb at 1.96 Å, 2 K at 3.28–3.52 Å
O ×1 at 0.5383 0.2212 0.7970; neighbours 1 C at 1.31 Å, 1 Nb at 2.11 Å, 1 K at 2.67 Å
O ×1 at 0.9650 0.2387 0.8303; neighbours 1 C at 1.31 Å, 1 Nb at 2.08 Å, 1 K at 2.84 Å
O ×1 at 0.3905 0.7321 0.9911; neighbours 1 C at 1.24 Å, 1 Li at 2.08 Å, 1 K at 2.53 Å
Volume 338.4 Å³ per formula unit, formation energy -4979 kJ/mol

K4LiC2O6
Space group Cm (No. 8), 26 atoms in the conventional cell
Cell: a = 9.320 Å, b = 5.381 Å, c = 11.056 Å, β = 90.44 °
K ×2 at 0.1688 0.5000 0.2398; neighbours 6 O at 2.81 Å
K ×2 at 0.8317 0.5000 0.7965; neighbours 6 O at 2.70 Å
K ×2 at 0.4969 0.5000 0.6268; neighbours 3 O at 2.67 Å
K ×2 at 0.4998 0.5000 0.9701; neighbours 6 O at 2.59–2.86 Å
Li ×2 at 0.5021 0.5000 0.2218; neighbours 3 O at 1.90 Å
C ×2 at 0.8349 0.5000 0.1707; neighbours 3 O at 1.29 Å
C ×2 at 0.1650 0.5000 0.8033; neighbours 3 O at 1.29 Å
O ×4 at 0.9040 0.7076 0.1703; neighbours 1 C at 1.29 Å, 1 Li at 1.90 Å, 3 K at 2.81–2.86 Å
O ×4 at 0.0960 0.2931 0.8035; neighbours 1 C at 1.29 Å, 4 K at 2.59–2.71 Å
O ×2 at 0.3031 0.5000 0.8032; neighbours 1 C at 1.29 Å, 4 K at 2.59–2.70 Å
O ×2 at 0.6966 0.5000 0.1703; neighbours 1 C at 1.29 Å, 1 Li at 1.90 Å, 3 K at 2.81–2.86 Å
Volume 277.2 Å³ per formula unit, formation energy -2245 kJ/mol

KLiCO3
Space group P2_1/c (No. 14), 24 atoms in the conventional cell
Cell: a = 6.457 Å, b = 7.021 Å, c = 7.470 Å, β = 118.55 °
K ×4 at 0.6736 0.6453 0.3410; neighbours 9 O at 2.74–3.30 Å
Li ×4 at 0.9006 0.4317 0.7968; neighbours 5 O at 1.94–2.17 Å
C ×4 at 0.7924 0.3329 0.0829; neighbours 3 O at 1.27–1.30 Å
O ×4 at 0.9783 0.3343 0.2620; neighbours 1 C at 1.30 Å, 2 Li at 1.96–1.98 Å, 3 K at 2.74–3.18 Å
O ×4 at 0.7545 0.4784 0.9667; neighbours 1 C at 1.29 Å, 2 Li at 1.94–2.17 Å, 3 K at 2.76–3.30 Å
O ×4 at 0.6575 0.3121 0.5289; neighbours 1 C at 1.27 Å, 1 Li at 2.04 Å, 3 K at 2.75–2.82 Å
Volume 74.4 Å³ per formula unit, formation energy -1196 kJ/mol

KLuC2O6
Space group C2/c (No. 15), 40 atoms in the conventional cell
Cell: a = 8.298 Å, b = 9.379 Å, c = 6.789 Å, β = 110.20 °
K ×4 at 0.0000 0.6210 0.2500; neighbours 10 O at 2.74–3.23 Å
Lu ×4 at 0.0000 0.0926 0.2500; neighbours 8 O at 2.22–2.42 Å
C ×8 at 0.2696 0.3748 0.2473; neighbours 3 O at 1.26–1.30 Å
O ×8 at 0.1721 0.2687 0.2270; neighbours 1 C at 1.26 Å, 1 Lu at 2.22 Å, 2 K at 3.01–3.23 Å
O ×8 at 0.2337 0.4796 0.1188; neighbours 1 C at 1.28 Å, 1 Lu at 2.33 Å, 2 K at 2.74 Å
O ×8 at 0.9185 0.8816 0.3978; neighbours 1 C at 1.30 Å, 2 Lu at 2.26–2.42 Å, 1 K at 2.81 Å
Volume 124.0 Å³ per formula unit, formation energy -2303 kJ/mol